Crystal structure (computed, ±0.03 eV per atom)

### Tb8CrTe13Cl
Space group Cmc2_1 (No. 36), 92 atoms in the conventional cell
Cell: a = 4.155 Å, b = 26.249 Å, c = 23.555 Å
Tb ×4 at 0.0000 0.1073 0.6159; neighbours 1 Cl at 2.93 Å, 7 Te at 3.10–3.18 Å, 4 Tb at 4.30–4.70 Å
Tb ×4 at 0.0000 0.2754 0.5953; neighbours 8 Te at 3.09–3.44 Å, 5 Tb at 4.16–4.49 Å
Tb ×4 at 0.0000 0.1480 0.2823; neighbours 8 Te at 3.12–3.36 Å, 5 Tb at 4.16–4.56 Å
Tb ×4 at 0.0000 0.0179 0.7782; neighbours 7 Te at 3.11–3.26 Å, 1 Cl at 3.14 Å, 2 Tb at 4.32–4.35 Å
Tb ×4 at 0.5000 0.0594 0.1025; neighbours 2 Cl at 2.78 Å, 6 Te at 3.17–3.24 Å, 2 Tb at 4.34–4.39 Å
Tb ×4 at 0.0000 0.3073 0.2674; neighbours 7 Te at 3.05–3.12 Å, 6 Tb at 4.16–4.70 Å
Tb ×4 at 0.0000 0.0525 0.4441; neighbours 8 Te at 3.09–3.47 Å, 5 Tb at 4.16–4.56 Å
Tb ×4 at 0.5000 0.1321 0.9348; neighbours 8 Te at 3.11–3.52 Å, 5 Tb at 4.16–4.49 Å
Cr ×4 at 0.5000 0.2089 0.4409; neighbours 6 Te at 2.68–2.74 Å
Te ×4 at 0.5000 0.1226 0.3802; neighbours 1 Cr at 2.68 Å, 4 Tb at 3.16–3.17 Å
Te ×4 at 0.5000 0.0660 0.2401; neighbours 5 Tb at 3.15–3.24 Å
Te ×4 at 0.0000 0.4493 0.0414; neighbours 5 Tb at 3.09–3.23 Å
Te ×4 at 0.0000 0.3044 0.1350; neighbours 5 Tb at 3.09–3.15 Å
Te ×4 at 0.0000 0.2023 0.9982; neighbours 1 Cr at 2.69 Å, 4 Tb at 3.15 Å
Te ×4 at 0.5000 0.3272 0.0046; neighbours 2 Cr at 2.73 Å, 3 Tb at 3.13–3.47 Å
Te ×4 at 0.0000 0.1305 0.8367; neighbours 5 Tb at 3.11–3.26 Å
Te ×4 at 0.5000 0.0183 0.8788; neighbours 5 Tb at 3.15–3.26 Å
Te ×4 at 0.0000 0.1435 0.1416; neighbours 5 Tb at 3.17–3.32 Å
Te ×4 at 0.0000 0.2444 0.3764; neighbours 2 Cr at 2.74 Å, 3 Tb at 3.05–3.52 Å
Te ×4 at 0.0000 0.2746 0.7346; neighbours 5 Tb at 3.09–3.28 Å
Te ×4 at 0.0000 0.0620 0.0003; neighbours 5 Tb at 3.17–3.28 Å
Te ×4 at 0.0000 0.4148 0.2148; neighbours 5 Tb at 3.08–3.18 Å
Cl ×4 at 0.0000 0.0009 0.1464; neighbours 4 Tb at 2.78–3.14 Å
Volume 642.3 Å³ per formula unit, formation energy -36.22 eV per formula unit


Crystal structure (±0.7 kcal/mol per atom)

CsCuCl3
Space group C2/c (No. 15), 20 atoms in the conventional cell
Cell: a = 7.157 Å, b = 12.080 Å, c = 6.071 Å, β = 93.42 °
Cs ×4 at 0.5000 0.1627 0.2500
Cu ×4 at 0.0000 0.0000 0.0000
Cl ×8 at 0.2381 0.0834 0.7099
Cl ×4 at 0.5000 0.6480 0.2500
Volume 131.0 Å³ per formula unit, formation energy -165 kcal/mol